Reaction energies between solids at 0 K (calculated, machine-learned potential)

3 P2O5 + Nd2O3 = 2 NdP3O9   -7.69 ± 0.4 eV
3 SrO + CdO = Sr3CdO4   0.34 ± 0.13 eV
2 KF + LuF3 = K2LuF5   -0.74 ± 0.06 eV
2 K2Se + GeSe2 = K4GeSe4   -2.02 ± 0.3 eV
BaSe + Gd2Se3 = BaGd2Se4   -0.25 ± 0.2 eV
2 LiF + BF3 = Li2BF5   -0.52 ± 0.06 eV
3 Na2Se + 2 GeSe2 = Na6Ge2Se7   -1.76 ± 0.5 eV
As2O5 + V2O5 = 2 VAsO5   -0.46 ± 0.2 eV
3 TiO2 + Y2O3 = Y2Ti3O9   -0.19 ± 0.2 eV
TiO2 + Ho2O3 = Ho2TiO5   -0.61 ± 0.13 eV